# Mixtures of solids and their lowest-energy products at 0 K (calculated, from a machine-learned potential)

HoI3 + IrI3: no products of lower energy found
4 CoO + 3 Pd = Co3O4 + CoPd3   -10 ± 20 kJ/mol
4 As2S3 + 5 Gd2S3 = 8 AsS + Gd10S19   -12 ± 90 kJ/mol
Na2O + Hg: no products of lower energy found
CoI2 + CaI2: no products of lower energy found
Nd2Te3 + 6 Cs = 2 Nd + 3 Cs2Te   -232 ± 40 kJ/mol
CaCl2 + Be: no products of lower energy found
RuBr3 + Tb = Ru + TbBr3   -644 ± 10 kJ/mol